Crystal structures (calculated, machine-learned potential, ±0.03 eV per atom)

### MgV8P12O48
Space group P1 (No. 1), 69 atoms in the conventional cell
Cell: a = 8.288 Å, b = 8.435 Å, c = 11.593 Å, α = 89.85 °, β = 89.82 °, γ = 89.89 °
Mg: neighbours 6 O at 1.98–2.46 Å
V: neighbours 6 O at 1.74–2.06 Å
P: neighbours 4 O at 1.49–1.58 Å
O: neighbours 1 P at 1.49–1.58 Å, 1 V at 1.74–2.06 Å, 0 to 1 Mg at 1.98–2.46 Å
Volume 810.4 Å³ per formula unit, formation energy -169.07 eV per formula unit

### MgV4P2O13
Space group P1 (No. 1), 20 atoms in the conventional cell
Cell: a = 4.917 Å, b = 5.128 Å, c = 10.004 Å, α = 75.17 °, β = 78.50 °, γ = 81.95 °
Mg ×1 at 0.4369 0.0059 0.1548
V ×1 at 0.0930 0.2972 0.3666
V ×1 at 0.8779 0.0073 0.6579
V ×1 at 0.4652 0.5533 0.0077
V ×1 at 0.2706 0.3895 0.6998
P ×1 at 0.9327 0.0083 0.9809
P ×1 at 0.6496 0.7959 0.4350
O ×1 at 0.8141 0.0155 0.4595
O ×1 at 0.7686 0.2311 0.0502
O ×1 at 0.5382 0.0886 0.7217
O ×1 at 0.1338 0.2646 0.5519
O ×1 at 0.2677 0.3710 0.1739
O ×1 at 0.9980 0.1086 0.8226
O ×1 at 0.8461 0.6340 0.3394
O ×1 at 0.5401 0.6232 0.5749
O ×1 at 0.3746 0.4865 0.8737
O ×1 at 0.9885 0.6720 0.7071
O ×1 at 0.2045 0.9012 0.0386
O ×1 at 0.4113 0.9416 0.3554
O ×1 at 0.7339 0.7826 0.0278
Volume 237.9 Å³ per formula unit, formation energy -50.53 eV per formula unit

Crystal structures (±0.03 eV/atom)

MgVP2O7
Space group P-1 (No. 2), 22 atoms in the conventional cell
Cell: a = 5.288 Å, b = 6.476 Å, c = 7.354 Å, α = 80.35 °, β = 84.06 °, γ = 72.81 °
Mg ×2; neighbours 6 O at 2.05–2.20 Å
V ×2; neighbours 6 O at 2.09–2.24 Å
P ×2; neighbours 4 O at 1.52–1.56 Å
P ×2; neighbours 4 O at 1.52–1.57 Å
O ×2; neighbours 1 P at 1.52 Å, 1 V at 2.15 Å, 1 Mg at 2.18 Å
O ×2; neighbours 1 P at 1.52 Å, 2 V at 2.13–2.22 Å
O ×2; neighbours 1 P at 1.52 Å, 1 Mg at 2.05 Å, 1 V at 2.09 Å
O ×2; neighbours 1 P at 1.52 Å, 2 Mg at 2.07–2.20 Å
O ×2; neighbours 1 P at 1.52 Å, 1 Mg at 2.05 Å, 1 V at 2.24 Å
O ×2; neighbours 2 P at 1.56 Å
O ×2; neighbours 1 P at 1.52 Å, 1 Mg at 2.07 Å, 1 V at 2.11 Å
Volume 118.4 Å³ per formula unit, formation energy -2.694 eV/atom

---

MgV2P2O10
Space group P-1 (No. 2), 15 atoms in the conventional cell
Cell: a = 4.549 Å, b = 6.299 Å, c = 6.304 Å, α = 88.07 °, β = 87.59 °, γ = 87.74 °
Mg ×1; neighbours 6 O at 2.01–2.26 Å
V ×2; neighbours 5 O at 1.62–2.03 Å
P ×2; neighbours 4 O at 1.51–1.54 Å
O ×2; neighbours 1 P at 1.51 Å, 1 V at 1.89 Å
O ×2; neighbours 1 P at 1.54 Å, 1 Mg at 2.01 Å, 1 V at 2.03 Å
O ×2; neighbours 1 P at 1.51 Å, 1 V at 1.89 Å
O ×2; neighbours 1 P at 1.54 Å, 1 Mg at 2.01 Å, 1 V at 2.03 Å
O ×2; neighbours 1 V at 1.62 Å, 1 Mg at 2.26 Å
Volume 180.2 Å³ per formula unit, formation energy -2.578 eV/atom

---

MgV3P3O13
Space group P2_1/m (No. 11), 40 atoms in the conventional cell
Cell: a = 7.454 Å, b = 6.342 Å, c = 9.863 Å, β = 100.18 °
Mg ×2; neighbours 7 O at 2.11–2.49 Å
V ×2; neighbours 6 O at 1.86–2.20 Å
V ×2; neighbours 5 O at 1.86–2.02 Å
V ×2; neighbours 6 O at 1.98–2.10 Å
P ×2; neighbours 4 O at 1.52 Å
P ×2; neighbours 4 O at 1.51–1.55 Å
P ×2; neighbours 4 O at 1.53 Å
O ×2; neighbours 1 P at 1.54 Å, 2 V at 1.92–2.03 Å
O ×4; neighbours 1 P at 1.53 Å, 1 V at 2.02 Å, 1 Mg at 2.37 Å
O ×2; neighbours 1 P at 1.51 Å, 1 V at 1.87 Å
O ×4; neighbours 1 P at 1.53 Å, 1 V at 2.01 Å, 1 Mg at 2.49 Å
O ×2; neighbours 1 P at 1.52 Å, 1 V at 1.94 Å
O ×2; neighbours 3 V at 1.86–1.98 Å
O ×2; neighbours 1 P at 1.53 Å, 1 V at 1.86 Å
O ×4; neighbours 1 P at 1.52 Å, 1 V at 2.01 Å, 1 Mg at 2.19 Å
O ×2; neighbours 1 P at 1.53 Å, 1 Mg at 2.11 Å, 1 V at 2.20 Å
O ×2; neighbours 1 P at 1.55 Å, 2 V at 2.10 Å
Volume 229.5 Å³ per formula unit, formation energy -2.628 eV/atom

---

MgV2P2O10
Space group P-4m2 (No. 115), 15 atoms in the conventional cell
Cell: a = 6.250 Å, c = 5.181 Å
Mg ×1; neighbours 4 O at 1.99 Å
V ×2; neighbours 5 O at 1.59–2.03 Å
P ×1; neighbours 4 O at 1.54 Å
P ×1; neighbours 4 O at 1.53 Å
O ×2; neighbours 1 V at 1.59 Å
O ×4; neighbours 1 P at 1.54 Å, 1 V at 1.94 Å
O ×4; neighbours 1 P at 1.53 Å, 1 Mg at 1.99 Å, 1 V at 2.03 Å
Volume 202.3 Å³ per formula unit, formation energy -2.531 eV/atom